# Relaxed crystal structures (calculated, ±0.03 eV/atom)

LaMoI4O15
Space group P2_1 (No. 4), 42 atoms in the conventional cell
Cell: a = 6.980 Å, b = 14.094 Å, c = 7.145 Å, β = 114.37 °
La ×2 at 0.9204 0.3712 0.5821; neighbours 9 O at 2.39–3.34 Å
Mo ×2 at 0.6011 0.0360 0.7912; neighbours 6 O at 1.72–2.18 Å
I ×2 at 0.7694 0.1219 0.3047; neighbours 3 O at 1.79–1.83 Å
I ×2 at 0.8281 0.5026 0.0484; neighbours 3 O at 1.79–1.82 Å
I ×2 at 0.5282 0.2775 0.7691; neighbours 3 O at 1.79–1.83 Å
I ×2 at 0.2216 0.2902 0.1547; neighbours 4 O at 1.79–2.19 Å
O ×2 at 0.7808 0.1264 0.0529; neighbours 1 I at 1.83 Å, 1 Mo at 2.18 Å
O ×2 at 0.9348 0.2229 0.4075; neighbours 1 I at 1.79 Å, 1 La at 2.46 Å
O ×2 at 0.9610 0.0308 0.4145; neighbours 1 I at 1.79 Å, 1 La at 2.39 Å
O ×2 at 0.5540 0.5195 0.0030; neighbours 1 I at 1.82 Å, 1 Mo at 2.17 Å
O ×2 at 0.8897 0.4017 0.2178; neighbours 1 I at 1.80 Å, 1 La at 2.56 Å
O ×2 at 0.7629 0.4427 0.8093; neighbours 1 I at 1.79 Å, 1 La at 2.52 Å
O ×2 at 0.4104 0.1591 0.7234; neighbours 1 I at 1.83 Å, 1 Mo at 2.12 Å
O ×2 at 0.2922 0.3460 0.6613; neighbours 1 I at 1.79 Å, 1 La at 2.44 Å
O ×2 at 0.5982 0.2821 0.5528; neighbours 1 I at 1.80 Å, 1 La at 2.51 Å
O ×2 at 0.4623 0.2739 0.1165; neighbours 1 I at 1.82 Å
O ×2 at 0.2823 0.1573 0.2088; neighbours 1 I at 1.92 Å
O ×2 at 0.0208 0.2720 0.9019; neighbours 1 I at 1.79 Å, 1 La at 2.52 Å
O ×2 at 0.7799 0.9384 0.9366; neighbours 1 Mo at 1.86 Å, 1 I at 2.19 Å, 1 La at 3.34 Å
O ×2 at 0.4036 0.9717 0.6084; neighbours 1 Mo at 1.72 Å, 1 La at 2.54 Å
O ×2 at 0.7443 0.0833 0.6669; neighbours 1 Mo at 1.72 Å
Volume 320.1 Å³ per formula unit, formation energy −1.043 eV/atom

ZnSn2O4
Space group Cmc2_1 (No. 36), 28 atoms in the conventional cell
Cell: a = 3.203 Å, b = 13.883 Å, c = 10.676 Å
Zn ×4 at 0.5000 0.0022 0.8110; neighbours 3 O at 1.88–1.90 Å
Sn ×4 at 0.5000 0.4129 0.0573; neighbours 6 O at 1.98–2.11 Å
Sn ×4 at 0.0000 0.2346 0.9308; neighbours 3 O at 2.12–2.14 Å
O ×4 at 0.0000 0.1705 0.3918; neighbours 3 Sn at 2.11 Å
O ×4 at 0.5000 0.1806 0.5978; neighbours 3 Sn at 2.11–2.14 Å
O ×4 at 0.5000 0.4767 0.2233; neighbours 2 Zn at 1.88 Å, 1 Sn at 1.98 Å
O ×4 at 0.0000 0.4913 0.9880; neighbours 1 Zn at 1.90 Å, 2 Sn at 2.07 Å
Volume 118.7 Å³ per formula unit, formation energy −1.608 eV/atom